Relaxed crystal structure (calculated, from a machine-learned potential, ±0.15 kcal/mol per atom)

### In
Space group P6_3/mmc (No. 194), 2 atoms in the conventional cell
Cell: a = 3.294 Å, c = 5.444 Å
In ×2 at 0.3333 0.6667 0.2500; neighbours 12 In at 3.29–3.32 Å
Volume 25.6 Å³ per formula unit, formation energy 0 kcal/mol
Same arrangement of atoms: Tm, Rb, K, Ag